Relaxed crystal structure (computed, ±1.2 kcal/mol per atom)

KCuC2
Space group P4_2/mmc (No. 131), 8 atoms in the conventional cell
Cell: a = 4.934 Å, c = 7.365 Å
K ×2 at 0.0000 0.0000 0.7500; neighbours 8 C at 3.14 Å, 6 K at 3.68–4.93 Å, 8 Cu at 3.95 Å
Cu ×2 at 0.5000 0.5000 0.0000; neighbours 2 C at 1.85 Å, 8 K at 3.95 Å
C ×4 at 0.8740 0.5000 0.5000; neighbours 1 C at 1.24 Å, 1 Cu at 1.85 Å, 4 K at 3.14 Å
Volume 89.7 Å³ per formula unit, formation energy 20 kcal/mol